Mg6CrSn polymorphs (calculated, ±1.2 kcal/mol)

a) Amm2, 169.9 Å³ per formula unit, energy above the lowest 0.8 kcal/mol
   Mg: 8 Mg at 3.07–3.12 Å, 2 Cr at 3.12–3.14 Å, 2 Sn at 3.12–3.14 Å
   Mg: 8 Mg at 3.00–3.20 Å, 2 Cr at 3.07 Å, 2 Sn at 3.12 Å
   Mg: 10 Mg at 3.09–3.17 Å, 2 Sn at 3.11 Å
   Mg: 10 Mg at 3.06–3.20 Å, 2 Cr at 3.07 Å
   Cr: 10 Mg at 3.07–3.14 Å, 2 Sn at 3.10 Å
   Sn: 2 Cr at 3.10 Å, 10 Mg at 3.11–3.14 Å

b) Amm2, 169.4 Å³ per formula unit, energy above the lowest 0.0 kcal/mol
   Mg: 2 Sn at 3.05–3.20 Å, 2 Cr at 3.06 Å, 8 Mg at 3.08–3.21 Å
   Mg: 10 Mg at 3.06–3.15 Å, 2 Sn at 3.15 Å
   Mg: 8 Mg at 3.08–3.21 Å, 2 Cr at 3.11–3.14 Å, 2 Sn at 3.11 Å
   Mg: 10 Mg at 3.06–3.14 Å, 2 Cr at 3.15 Å
   Cr: 2 Sn at 3.04 Å, 10 Mg at 3.06–3.15 Å
   Sn: 2 Cr at 3.04 Å, 10 Mg at 3.05–3.20 Å

---

Mg6CrSnO8 polymorphs (±2 kcal/mol)

1) Pm, 181.7 Å³ per formula unit, energy above the lowest 0.0 kcal/mol; a = 4.093 Å, b = 4.093 Å, c = 11.024 Å, β = 100.3 °
   Mg: 5 to 6 O at 2.05–2.30 Å
   Cr: 5 O at 2.05–2.17 Å
   Sn: 4 O at 2.28 Å
   O: 1 to 6 Mg at 2.05–2.30 Å, 0 to 2 Cr at 2.05–2.17 Å, 0 to 2 Sn at 2.28 Å
2) Pmm2, 179.1 Å³ per formula unit, energy above the lowest 40.3 kcal/mol; a = 4.050 Å, b = 8.306 Å, c = 5.325 Å
   Mg: 5 O at 2.03–2.22 Å
   Cr: 5 O at 1.98–2.42 Å
   Sn: 5 O at 2.10–2.23 Å
   O: 0 to 2 Cr at 1.98–2.42 Å, 3 to 5 Mg at 2.03–2.22 Å, 0 to 2 Sn at 2.10–2.23 Å

---

Mg6CrVO8 polymorphs (±10 kJ/mol)

A) P4/mmm, 152.0 Å³ per formula unit, relative energy 11.5 kJ/mol; a = 4.195 Å, c = 8.639 Å
   Mg: 6 O at 2.10–2.18 Å
   V: 6 O at 2.10 Å
   Cr: 6 O at 2.10–2.22 Å
   O: 0 to 2 V at 2.10 Å, 4 to 6 Mg at 2.10–2.18 Å, 0 to 2 Cr at 2.10–2.22 Å
B) P4/mmm, 151.0 Å³ per formula unit, relative energy 0.0 kJ/mol; a = 4.242 Å, c = 8.393 Å
   Mg: 6 O at 2.06–2.12 Å
   V: 6 O at 2.12–2.14 Å
   Cr: 6 O at 2.11 Å
   O: 2 to 6 Mg at 2.06–2.12 Å, 0 to 2 V at 2.12–2.14 Å, 0 to 2 Cr at 2.11 Å

---

Mg6CrW polymorphs (±1.2 kcal/mol)

1) Amm2, 152.7 Å³ per formula unit, relative energy 0.0 kcal/mol
   Mg: 8 Mg at 2.82–3.11 Å, 2 Cr at 2.84–3.34 Å, 2 W at 3.02 Å
   Mg: 10 Mg at 2.93–3.11 Å, 2 Cr at 2.97 Å
   Mg: 8 Mg at 2.88–3.13 Å, 2 W at 2.91–3.27 Å, 2 Cr at 3.06 Å
   Mg: 10 Mg at 2.93–3.13 Å, 2 W at 2.96 Å
   Cr: 2 W at 2.69 Å, 10 Mg at 2.84–3.34 Å
   W: 2 Cr at 2.69 Å, 10 Mg at 2.91–3.27 Å

2) Amm2, 154.0 Å³ per formula unit, relative energy 8.3 kcal/mol
   Mg: 8 Mg at 2.93–3.06 Å, 2 Cr at 3.03–3.10 Å, 2 W at 3.04–3.08 Å
   Mg: 8 Mg at 2.84–3.22 Å, 2 W at 2.98 Å, 2 Cr at 3.01 Å
   Mg: 2 Cr at 2.93 Å, 10 Mg at 2.93–3.19 Å
   Mg: 10 Mg at 2.90–3.22 Å, 2 W at 2.90 Å
   Cr: 10 Mg at 2.93–3.10 Å, 2 W at 2.93 Å
   W: 10 Mg at 2.90–3.08 Å, 2 Cr at 2.93 Å